Crystal structures (computed, from a machine-learned potential, ±0.05 eV/atom)

Mg3Sb
Space group Pmm2 (No. 25), 4 atoms in the conventional cell
Cell: a = 3.335 Å, b = 5.150 Å, c = 5.384 Å
Mg ×1 at 0.0000 0.5000 0.6709
Mg ×1 at 0.0000 0.0000 0.3353
Mg ×1 at 0.5000 0.0000 0.8292
Sb ×1 at 0.5000 0.5000 0.1646
Volume 92.5 Å³ per formula unit, formation energy -0.079 eV/atom

---

MgSb2
Space group C2/m (No. 12), 12 atoms in the conventional cell
Cell: a = 12.598 Å, b = 3.174 Å, c = 8.067 Å, β = 104.77 °
Mg ×4 at 0.3685 0.0000 0.5135
Sb ×4 at 0.2533 0.5000 0.2108
Sb ×4 at 0.4842 0.5000 0.2006
Volume 78.0 Å³ per formula unit, formation energy -0.080 eV/atom


### MgSb
Space group P4/mmm (No. 123), 2 atoms in the conventional cell
Cell: a = 3.405 Å, c = 4.075 Å
Mg ×1 at 0.0000 0.0000 0.0000; neighbours 8 Sb at 3.15 Å, 4 Mg at 3.40 Å
Sb ×1 at 0.5000 0.5000 0.5000; neighbours 8 Mg at 3.15 Å
Volume 47.2 Å³ per formula unit, formation energy -0.173 eV/atom

---

### MgSb
Space group P-1 (No. 2), 6 atoms in the conventional cell
Cell: a = 3.850 Å, b = 4.395 Å, c = 8.972 Å, α = 90.34 °, β = 90.20 °, γ = 90.07 °
Mg ×2 at 0.5109 0.1327 0.8097; neighbours 5 Sb at 2.84–2.96 Å
Mg ×1 at 0.0000 0.5000 0.5000; neighbours 6 Sb at 2.92–3.24 Å
Sb ×1 at 0.5000 0.0000 0.5000; neighbours 6 Mg at 2.84–2.92 Å
Sb ×2 at 0.9894 0.3696 0.1439; neighbours 1 Sb at 2.83 Å, 5 Mg at 2.94–3.24 Å
Volume 50.6 Å³ per formula unit, formation energy -0.306 eV/atom